Lowest-energy products of mixtures of solids, 0 K (calculated, from a machine-learned potential)

3 Dy2O3 + 5 As2O3 ⟶ 4 As + 6 DyAsO4
Formation energies (eV): Dy2O3 -19.395; As2O3 -6.896; As 0.000; DyAsO4 -16.381.
ΔE = 4×(0.000) + 6×(-16.381) − 3×(-19.395) − 5×(-6.896) ≈ -5.62 ± 0.8 eV

SnCl4 + SbCl5: no products of lower energy found

PuO2 + Sc2O3: no products of lower energy found

TaF5 + Bi: no products of lower energy found

* * *

LaF3 + Fe: no products of lower energy found

PmBr3 + SiBr4: no products of lower energy found

2 PbS + Ru = 2 Pb + RuS2
Formation energies (eV): PbS -0.99; Ru 0.00; Pb 0.00; RuS2 -2.10.
ΔE = 2×(0.00) + 1×(-2.10) − 2×(-0.99) − 1×(0.00) = -0.12 ± 0.17 eV

TlBr + CeBr3: no products of lower energy found

ReO2 + 2 Zn = Re + 2 ZnO
Formation energies (eV): ReO2 -4.627; Zn 0.000; Re 0.000; ZnO -3.652.
ΔE = 1×(0.000) + 2×(-3.652) − 1×(-4.627) − 2×(0.000) ≈ -2.68 ± 0.1 eV

3 Np2S5 + 9 P2S5 = 4 S + 4 NpP4S12 + 2 NpPS4
Formation energies (eV): Np2S5 -10.92; P2S5 -1.40; S 0.00; NpP4S12 -9.21; NpPS4 -6.69.
ΔE = 4×(0.00) + 4×(-9.21) + 2×(-6.69) − 3×(-10.92) − 9×(-1.40) = -4.86 ± 3 eV

Ac2S3 + Ga: no products of lower energy found

PBr5 + Hg2Br2 = 2 HgBr2 + PBr3
Formation energies (eV): PBr5 -1.983; Hg2Br2 -1.975; HgBr2 -1.686; PBr3 -1.638.
ΔE = 2×(-1.686) + 1×(-1.638) − 1×(-1.983) − 1×(-1.975) ≈ -1.05 ± 0.07 eV

* * *

Be3N2 + BN: no products of lower energy found
Ho2Se3 + MnSe: no products of lower energy found

* * *

AgCl + MgCl2: no products of lower energy found

HoF3 + SnF2: no products of lower energy found

RbBr + InBr3 → RbInBr4
Formation energies (eV): RbBr −4.03; InBr3 −3.95; RbInBr4 −8.22.
ΔE = 1×(−8.22) − 1×(−4.03) − 1×(−3.95) = −0.24 ± 0.04 eV